Crystal structures (calculated, from a machine-learned potential, ±0.07 eV/atom)

ErNi3Al8
Space group Amm2 (No. 38), 24 atoms in the conventional cell
Cell: a = 6.706 Å, b = 4.009 Å, c = 14.682 Å
Er ×2; neighbours 4 Ni at 2.88–3.57 Å, 13 Al at 3.01–3.59 Å, 2 Er at 4.01 Å
Al ×2; neighbours 1 Ni at 2.27 Å, 8 Al at 2.73–2.93 Å, 1 Er at 3.01 Å
Al ×2; neighbours 3 Ni at 2.52–2.71 Å, 4 Al at 2.83 Å, 2 Er at 3.59 Å
Al ×4; neighbours 1 Ni at 2.34 Å, 7 Al at 2.73–2.84 Å, 2 Er at 3.05 Å
Al ×4; neighbours 4 Ni at 2.46–2.54 Å, 6 Al at 2.80–2.93 Å, 1 Er at 3.07 Å
Al ×4; neighbours 3 Ni at 2.38–2.41 Å, 4 Al at 2.58–2.80 Å, 2 Er at 3.01 Å
Ni ×2; neighbours 7 Al at 2.27–2.54 Å, 2 Er at 2.88 Å
Ni ×2; neighbours 7 Al at 2.41–2.52 Å, 1 Ni at 3.01 Å, 2 Er at 3.57 Å
Ni ×2; neighbours 6 Al at 2.34–2.71 Å, 1 Ni at 3.01 Å
Volume 197.4 Å³ per formula unit, formation energy -0.349 eV/atom

---

Li2FeP4O12
Space group P-1 (No. 2), 19 atoms in the conventional cell
Cell: a = 5.164 Å, b = 7.004 Å, c = 7.063 Å, α = 108.34 °, β = 94.08 °, γ = 108.16 °
Li ×2; neighbours 5 O at 1.93–2.24 Å
Fe ×1; neighbours 4 O at 1.99 Å
P ×2; neighbours 4 O at 1.46–1.60 Å
P ×2; neighbours 4 O at 1.47–1.60 Å
O ×2; neighbours 1 P at 1.46 Å, 1 Li at 1.94 Å
O ×2; neighbours 2 P at 1.60 Å
O ×2; neighbours 1 P at 1.51 Å, 1 Fe at 1.99 Å, 1 Li at 2.14 Å
O ×2; neighbours 2 P at 1.58 Å
O ×2; neighbours 1 P at 1.50 Å, 1 Fe at 1.99 Å, 1 Li at 2.24 Å
O ×2; neighbours 1 P at 1.47 Å, 2 Li at 1.93–2.05 Å
Volume 226.3 Å³ per formula unit, formation energy -2.421 eV/atom

---

PuNi
Space group Cmcm (No. 63), 8 atoms in the conventional cell
Cell: a = 3.738 Å, b = 10.277 Å, c = 4.051 Å
Pu ×4; neighbours 7 Ni at 2.85–2.91 Å, 10 Pu at 3.52–4.05 Å
Ni ×4; neighbours 2 Ni at 2.52 Å, 7 Pu at 2.85–2.91 Å
Volume 38.9 Å³ per formula unit, formation energy -0.270 eV/atom

---

Li4VP2O8
Space group P2_1/c (No. 14), 60 atoms in the conventional cell
Cell: a = 8.093 Å, b = 10.122 Å, c = 8.298 Å, β = 106.71 °
Li ×4; neighbours 3 O at 1.90–1.93 Å
Li ×4; neighbours 4 O at 1.89–1.99 Å
Li ×4; neighbours 4 O at 1.89–2.04 Å
Li ×4; neighbours 4 O at 1.97–2.01 Å
V ×4; neighbours 5 O at 2.07–2.22 Å
P ×4; neighbours 4 O at 1.52–1.56 Å
P ×4; neighbours 4 O at 1.54 Å
O ×4; neighbours 1 P at 1.54 Å, 1 Li at 1.89 Å, 1 V at 2.09 Å
O ×4; neighbours 1 P at 1.56 Å, 2 Li at 1.98 Å, 1 V at 2.22 Å
O ×4; neighbours 1 P at 1.54 Å, 1 Li at 1.89 Å, 1 V at 2.07 Å
O ×4; neighbours 1 P at 1.53 Å, 3 Li at 1.93–2.01 Å
O ×4; neighbours 1 P at 1.54 Å, 3 Li at 1.90–2.04 Å
O ×4; neighbours 1 P at 1.54 Å, 1 Li at 1.97 Å, 1 V at 2.09 Å
O ×4; neighbours 1 P at 1.52 Å, 1 Li at 1.89 Å, 1 V at 2.07 Å
O ×4; neighbours 1 P at 1.54 Å, 3 Li at 1.91–1.97 Å
Volume 162.8 Å³ per formula unit, formation energy -2.576 eV/atom

---

Na2W2TeO9
Space group Cc (No. 9), 224 atoms in the conventional cell
Cell: a = 32.845 Å, b = 7.287 Å, c = 13.075 Å, β = 108.29 °
Na ×4; neighbours 8 O at 2.45–2.85 Å
Na ×4; neighbours 7 O at 2.27–2.84 Å
Na ×4; neighbours 6 O at 2.26–2.58 Å
Na ×4; neighbours 7 O at 2.27–2.54 Å
Na ×4; neighbours 7 O at 2.28–2.97 Å
Na ×4; neighbours 7 O at 2.42–2.82 Å
Na ×4; neighbours 7 O at 2.34–3.00 Å
Na ×4; neighbours 7 O at 2.36–2.83 Å
Te ×4; neighbours 3 O at 1.86–1.87 Å
Te ×4; neighbours 3 O at 1.87–1.91 Å
Te ×4; neighbours 3 O at 1.86–1.93 Å
Te ×4; neighbours 3 O at 1.87 Å
W ×4; neighbours 6 O at 1.75–2.17 Å
W ×4; neighbours 6 O at 1.76–2.13 Å
W ×4; neighbours 6 O at 1.77–2.20 Å
W ×4; neighbours 6 O at 1.74–2.20 Å
W ×4; neighbours 6 O at 1.73–2.23 Å
W ×4; neighbours 6 O at 1.73–2.15 Å
W ×4; neighbours 6 O at 1.76–2.23 Å
W ×4; neighbours 6 O at 1.75–2.20 Å
O ×4; neighbours 1 W at 1.75 Å, 1 Na at 2.33 Å
O ×4; neighbours 1 W at 1.77 Å, 3 Na at 2.33–2.46 Å
O ×4; neighbours 2 W at 1.91–1.92 Å, 1 Na at 2.37 Å
O ×4; neighbours 2 W at 1.90 Å
O ×4; neighbours 2 W at 1.79–2.17 Å
O ×4; neighbours 1 Te at 1.88 Å, 1 W at 2.11 Å, 2 Na at 2.47–2.59 Å
O ×4; neighbours 1 W at 1.78 Å, 2 Na at 2.36–2.54 Å
O ×4; neighbours 1 W at 1.76 Å, 2 Na at 2.41–2.55 Å
O ×4; neighbours 1 Te at 1.87 Å, 1 W at 2.11 Å, 2 Na at 2.54–2.63 Å
O ×4; neighbours 2 W at 1.82–2.13 Å, 2 Na at 2.85 Å
O ×4; neighbours 1 W at 1.77 Å, 1 Na at 2.45 Å
O ×4; neighbours 1 W at 1.77 Å, 3 Na at 2.37–2.50 Å
O ×4; neighbours 1 Te at 1.93 Å, 2 W at 2.13–2.23 Å, 1 Na at 2.81 Å
O ×4; neighbours 1 Te at 1.86 Å, 1 W at 2.18 Å, 2 Na at 2.26–2.85 Å
O ×4; neighbours 1 Te at 1.87 Å, 1 W at 2.20 Å, 2 Na at 2.41–2.76 Å
O ×4; neighbours 1 W at 1.76 Å, 3 Na at 2.27–2.55 Å
O ×4; neighbours 1 W at 1.74 Å, 3 Na at 2.27–2.97 Å
O ×4; neighbours 1 Te at 1.87 Å, 1 W at 2.16 Å, 2 Na at 2.46–3.00 Å
O ×4; neighbours 2 W at 1.80–2.14 Å, 2 Na at 2.63–2.71 Å
O ×4; neighbours 1 Te at 1.88 Å, 1 W at 2.20 Å, 2 Na at 2.42–2.67 Å
O ×4; neighbours 1 W at 1.73 Å, 2 Na at 2.36–2.54 Å
O ×4; neighbours 2 W at 1.80–2.23 Å
O ×4; neighbours 2 W at 1.85–1.99 Å, 1 Na at 2.41 Å
O ×4; neighbours 2 W at 1.85–2.02 Å, 1 Na at 2.58 Å
O ×4; neighbours 1 Te at 1.88 Å, 1 W at 2.02 Å, 1 Na at 2.43 Å
O ×4; neighbours 1 W at 1.73 Å, 2 Na at 2.41–2.83 Å
O ×4; neighbours 2 W at 1.86–1.93 Å
O ×4; neighbours 2 W at 1.89–1.98 Å, 1 Na at 2.36 Å
O ×4; neighbours 2 W at 1.80–2.09 Å
O ×4; neighbours 1 Te at 1.87 Å, 1 W at 2.15 Å, 2 Na at 2.61–2.84 Å
O ×4; neighbours 1 W at 1.76 Å, 1 Na at 2.33 Å
O ×4; neighbours 1 W at 1.76 Å, 3 Na at 2.28–2.51 Å
O ×4; neighbours 1 Te at 1.86 Å, 1 W at 2.07 Å, 1 Na at 2.40 Å
O ×4; neighbours 1 W at 1.75 Å, 1 Na at 2.46 Å
O ×4; neighbours 1 Te at 1.91 Å, 1 W at 2.04 Å, 2 Na at 2.50–2.74 Å
O ×4; neighbours 1 Te at 1.86 Å, 1 W at 2.20 Å, 2 Na at 2.52 Å
Volume 185.7 Å³ per formula unit, formation energy -2.051 eV/atom

---

Na3H5As4O14
Space group Pna2_1 (No. 33), 104 atoms in the conventional cell
Cell: a = 9.989 Å, b = 9.478 Å, c = 11.637 Å
Na ×4; neighbours 7 O at 2.31–3.01 Å
Na ×4; neighbours 7 O at 2.32–2.95 Å
Na ×4; neighbours 8 O at 2.31–2.79 Å
As ×4; neighbours 6 O at 1.76–1.89 Å, 1 As at 2.76 Å
As ×4; neighbours 6 O at 1.76–1.91 Å, 1 As at 2.76 Å
As ×4; neighbours 4 O at 1.64–1.71 Å
As ×4; neighbours 4 O at 1.64–1.73 Å
H ×4; neighbours 1 O at 0.98 Å
H ×4; neighbours 1 O at 0.98 Å
H ×4; neighbours 1 O at 0.99 Å
H ×4; neighbours 1 O at 0.99 Å
H ×4; neighbours 1 O at 1.04 Å
O ×4; neighbours 1 H at 0.98 Å, 1 As at 1.77 Å, 2 Na at 2.33–2.38 Å
O ×4; neighbours 1 H at 0.98 Å, 1 As at 1.77 Å, 2 Na at 2.33–2.43 Å
O ×4; neighbours 1 As at 1.64 Å, 2 Na at 2.32–3.01 Å
O ×4; neighbours 1 As at 1.64 Å, 2 Na at 2.31–2.95 Å
O ×4; neighbours 2 As at 1.71–1.89 Å, 1 Na at 2.58 Å
O ×4; neighbours 2 As at 1.73–1.85 Å, 1 Na at 2.59 Å
O ×4; neighbours 1 H at 1.04 Å, 1 As at 1.71 Å, 2 Na at 2.37–2.79 Å
O ×4; neighbours 1 As at 1.66 Å, 2 Na at 2.35–2.51 Å
O ×4; neighbours 2 As at 1.73–1.87 Å, 2 Na at 2.54–2.77 Å
O ×4; neighbours 2 As at 1.71–1.91 Å, 2 Na at 2.57–2.66 Å
O ×4; neighbours 1 H at 0.99 Å, 1 As at 1.76 Å, 2 Na at 2.31–2.71 Å
O ×4; neighbours 1 H at 0.99 Å, 1 As at 1.76 Å, 2 Na at 2.33–2.67 Å
O ×4; neighbours 2 As at 1.81–1.83 Å
O ×4; neighbours 2 As at 1.81–1.83 Å
Volume 275.4 Å³ per formula unit, formation energy -1.553 eV/atom

Crystal structure (±3 kJ/mol per atom)

K4ZnW3O12
Space group P-1 (No. 2), 40 atoms in the conventional cell
Cell: a = 7.819 Å, b = 9.788 Å, c = 9.978 Å, α = 94.64 °, β = 106.23 °, γ = 105.71 °
K ×2; neighbours 7 O at 2.60–3.35 Å
K ×2; neighbours 8 O at 2.69–3.34 Å
K ×1; neighbours 6 O at 2.72–2.86 Å
K ×2; neighbours 6 O at 2.61–2.76 Å
K ×1; neighbours 8 O at 2.78–3.47 Å
Zn ×2; neighbours 4 O at 1.93–2.04 Å
W ×2; neighbours 5 O at 1.76–2.51 Å
W ×2; neighbours 4 O at 1.76–1.81 Å
W ×2; neighbours 4 O at 1.77–1.80 Å
O ×2; neighbours 1 W at 1.81 Å, 1 Zn at 1.93 Å, 1 K at 2.86 Å
O ×2; neighbours 1 W at 1.80 Å, 1 Zn at 1.99 Å, 1 K at 2.65 Å
O ×2; neighbours 2 W at 1.79–2.51 Å
O ×2; neighbours 1 W at 1.81 Å, 1 Zn at 1.94 Å, 2 K at 2.78–2.98 Å
O ×2; neighbours 1 W at 1.76 Å, 3 K at 2.63–3.34 Å
O ×2; neighbours 1 W at 1.81 Å, 1 Zn at 2.04 Å, 2 K at 2.83–2.85 Å
O ×2; neighbours 1 W at 1.77 Å, 3 K at 2.60–3.01 Å
O ×2; neighbours 1 W at 1.77 Å, 3 K at 2.73–2.97 Å
O ×2; neighbours 1 W at 1.77 Å, 3 K at 2.69–2.76 Å
O ×2; neighbours 1 W at 1.77 Å, 3 K at 2.67–2.86 Å
O ×2; neighbours 1 W at 1.77 Å, 3 K at 2.75–3.10 Å
O ×2; neighbours 1 W at 1.76 Å, 4 K at 2.63–3.47 Å
Volume 347.8 Å³ per formula unit, formation energy -4376 kJ/mol